Lowest-energy products of mixtures of solids, 0 K (calculated, from a machine-learned potential)

2 RhF3 + 3 Ba ⟶ 2 Rh + 3 BaF2
Formation energies (kcal/mol): RhF3 -151.5; Ba 0.0; Rh 0.0; BaF2 -290.1.
ΔE = 2×(0.0) + 3×(-290.1) − 2×(-151.5) − 3×(0.0) ≈ -567 ± 5 kcal/mol

ErF3 + XeF6: no products of lower energy found

3 TcCl4 + 4 La ⟶ 3 Tc + 4 LaCl3
Formation energies (kcal/mol): TcCl4 -93; La 0; Tc 0; LaCl3 -257.
ΔE = 3×(0) + 4×(-257) − 3×(-93) − 4×(0) = -749 ± 9 kcal/mol


RhF3 + 3 Cs -> Rh + 3 CsF
Formation energies (eV): RhF3 -6.5700; Cs 0.0000; Rh 0.0000; CsF -5.7554.
ΔE = 1×(0.0000) + 3×(-5.7554) − 1×(-6.5700) − 3×(0.0000) ≈ -10.70 ± 0.14 eV

Na2S + Sc2S3 -> 2 NaScS2
Formation energies (eV): Na2S -3.852; Sc2S3 -11.074; NaScS2 -8.168.
ΔE = 2×(-8.168) − 1×(-3.852) − 1×(-11.074) ≈ -1.41 ± 0.18 eV


RhF3 + CrF3: no products of lower energy found
WTe2 + 10 Tl2Te = W + 4 Tl5Te3   -0.30 ± 1.3 eV
MoO3 + Ir: no products of lower energy found
40 PdTe + 13 Ru = 2 Pd20Te7 + 13 RuTe2   -4.93 ± 1.5 eV


Bond lengths by coordination number

bond       neighbours  average length, median (Å)  average length, middle 80% (Å)  crystals  example
Rh(III)–F  6           1.97                        1.96–1.97                       21        K3RhF6


Lowest-energy products of mixtures of solids, 0 K

5 RhF3 + 3 Ta ⟶ 5 Rh + 3 TaF5   -2601 ± 40 kJ/mol
Ga2S3 + 2 La ⟶ 2 Ga + La2S3   -783 ± 20 kJ/mol
4 SbF5 + Re ⟶ ReF6 + 2 Sb2F7   -207 ± 50 kJ/mol
BiBr3 + Os: no products of lower energy found


Polymorphs of Li3RhF6 (±6 kJ/mol)

A) Fm-3m, 113.9 Å³ per formula unit, energy above the lowest 228.1 kJ/mol
   Li: 6 F at 1.91 Å
   Rh: 6 F at 1.94 Å
   F: 1 Li at 1.91 Å, 1 Rh at 1.94 Å
B) R3, 98.2 Å³ per formula unit, energy above the lowest 0.0 kJ/mol
   Li: 6 F at 1.89–2.25 Å
   Li: 6 F at 1.93–2.10 Å
   Li: 6 F at 1.95–2.08 Å
   Rh: 6 F at 1.96–1.97 Å
   F: 3 Li at 1.89–2.10 Å, 1 Rh at 1.97 Å
   F: 3 Li at 1.93–2.25 Å, 1 Rh at 1.96 Å